## Crystal structures of Bi2TiO6 (computed, ±1.4 kcal/mol)

1) Cm, 122.3 Å³ per formula unit, relative energy 12.8 kcal/mol; a = 7.583 Å, b = 8.428 Å, c = 3.898 Å, β = 100.8 °
   Ti: 6 O at 1.73–2.23 Å
   Bi: 7 O at 2.26–2.82 Å
   O: 0 to 2 Ti at 1.73–2.23 Å, 2 to 3 Bi at 2.26–2.82 Å, 0 to 1 O at 1.47 Å

2) P1, 121.1 Å³ per formula unit, relative energy 0.0 kcal/mol; a = 3.845 Å, b = 3.894 Å, c = 8.120 Å, α = 86.0 °, β = 87.0 °, γ = 89.4 °
   Ti: 6 O at 1.79–2.30 Å
   Bi: 5 to 9 O at 2.04–2.77 Å
   O: 0 to 2 Ti at 1.79–2.30 Å, 2 to 3 Bi at 2.04–2.77 Å, 0 to 1 O at 1.46 Å

3) I4mm, 132.3 Å³ per formula unit, relative energy 55.9 kcal/mol; a = 5.367 Å, c = 9.188 Å
   Ti: 5 O at 1.74–1.93 Å
   Bi: 8 O at 2.21–2.92 Å
   O: 2 to 4 Bi at 2.21–2.92 Å, 0 to 1 Ti at 1.74–1.93 Å

## Relaxed crystal structures (±0.05 eV per atom)

Mg6TiBi
Space group Amm2 (No. 38), 16 atoms in the conventional cell
Cell: a = 5.084 Å, b = 6.422 Å, c = 10.828 Å
Mg ×4 at 0.0000 0.2384 0.0792
Mg ×2 at 0.0000 0.5000 0.8360
Mg ×4 at 0.5000 0.2471 0.9160
Mg ×2 at 0.5000 0.5000 0.6677
Ti ×2 at 0.0000 0.5000 0.3346
Bi ×2 at 0.5000 0.5000 0.1717
Volume 176.7 Å³ per formula unit, formation energy 0.20 eV per formula unit

---

NbFeTe2
Space group P2_1/c (No. 14), 16 atoms in the conventional cell
Cell: a = 7.260 Å, b = 6.294 Å, c = 8.017 Å, β = 92.55 °
Nb ×4 at 0.4785 0.4749 0.3043
Fe ×4 at 0.6097 0.1426 0.4956
Te ×4 at 0.1824 0.7421 0.7469
Te ×4 at 0.2668 0.2486 0.0323
Volume 91.5 Å³ per formula unit, formation energy -1.57 eV per formula unit

## Crystal structures of Mg14TiBi (±2 kcal/mol)

1) P-6m2, 359.4 Å³ per formula unit, relative energy 0.0 kcal/mol; a = 6.362 Å, c = 10.254 Å
   Mg: 10 to 12 Mg at 3.09–3.24 Å, 0 to 2 Ti at 3.07–3.18 Å, 0 to 2 Bi at 3.18–3.20 Å
   Ti: 12 Mg at 3.07–3.18 Å
   Bi: 12 Mg at 3.18–3.20 Å
2) Amm2, 358.2 Å³ per formula unit, relative energy 2.4 kcal/mol; a = 10.388 Å, b = 6.235 Å, c = 11.060 Å
   Mg: 8 to 12 Mg at 3.04–3.22 Å, 0 to 2 Bi at 3.16–3.23 Å, 0 to 2 Ti at 3.13–3.18 Å
   Ti: 2 Bi at 3.12 Å, 10 Mg at 3.13–3.18 Å
   Bi: 2 Ti at 3.12 Å, 10 Mg at 3.16–3.23 Å

## Relaxed crystal structures (±0.03 eV per atom)

### Fe2Bi6Ti3O18
Space group P1 (No. 1), 29 atoms in the conventional cell
Cell: a = 3.872 Å, b = 3.942 Å, c = 24.624 Å, α = 85.95 °, β = 85.96 °, γ = 89.19 °
Ti ×1; neighbours 6 O at 1.76–2.19 Å
Ti ×1; neighbours 6 O at 1.70–2.40 Å
Ti ×1; neighbours 6 O at 1.78–2.18 Å
Fe ×1; neighbours 6 O at 1.91–2.21 Å
Fe ×1; neighbours 6 O at 1.91–2.21 Å
Bi ×1; neighbours 9 O at 2.18–2.92 Å
Bi ×1; neighbours 7 O at 2.17–2.89 Å
Bi ×1; neighbours 5 O at 2.16–2.67 Å
Bi ×1; neighbours 5 O at 2.17–2.66 Å
Bi ×1; neighbours 7 O at 2.19–2.83 Å
Bi ×1; neighbours 7 O at 2.15–2.91 Å
O ×1; neighbours 2 Ti at 1.94–2.04 Å, 2 Bi at 2.18–2.87 Å
O ×1; neighbours 2 Ti at 1.78–2.18 Å, 2 Bi at 2.64–2.79 Å
O ×1; neighbours 2 Ti at 1.95–2.01 Å, 1 Bi at 2.19 Å
O ×1; neighbours 2 Ti at 1.95–2.09 Å, 2 Bi at 2.19–2.82 Å
O ×1; neighbours 2 Fe at 1.91–2.02 Å, 2 Bi at 2.17–2.86 Å
O ×1; neighbours 2 Ti at 1.76–2.19 Å, 2 Bi at 2.81 Å
O ×1; neighbours 2 Ti at 1.92–2.01 Å, 2 Bi at 2.30–2.92 Å
O ×1; neighbours 2 Fe at 1.91–2.07 Å, 2 Bi at 2.18–2.80 Å
O ×1; neighbours 1 Ti at 1.70 Å, 1 Bi at 2.66 Å
O ×1; neighbours 1 Ti at 1.83 Å, 1 Bi at 2.21 Å
O ×1; neighbours 1 Fe at 1.93 Å, 3 Bi at 2.15–2.91 Å, 1 Ti at 2.40 Å
O ×1; neighbours 2 Ti at 2.01–2.14 Å, 2 Bi at 2.25–2.35 Å
O ×1; neighbours 4 Bi at 2.17–2.67 Å
O ×1; neighbours 4 Bi at 2.16–2.64 Å
O ×1; neighbours 2 Fe at 1.93–2.21 Å, 3 Bi at 2.17–2.89 Å
O ×1; neighbours 1 Ti at 1.92 Å, 3 Bi at 2.19–2.86 Å, 1 Fe at 2.21 Å
O ×1; neighbours 2 Fe at 1.91–2.02 Å, 2 Bi at 2.19–2.84 Å
O ×1; neighbours 2 Fe at 1.92–2.07 Å, 2 Bi at 2.18–2.79 Å
Volume 374.0 Å³ per formula unit, formation energy -56.02 eV per formula unit

---

### CrTa3S6
Space group P6_322 (No. 182), 20 atoms in the conventional cell
Cell: a = 5.706 Å, c = 12.152 Å
Ta ×2; neighbours 6 S at 2.47 Å
Ta ×4; neighbours 6 S at 2.45–2.50 Å
Cr ×2; neighbours 6 S at 2.40 Å
S ×12; neighbours 1 Cr at 2.40 Å, 3 Ta at 2.45–2.50 Å
Volume 171.3 Å³ per formula unit, formation energy -12.44 eV per formula unit

---

### Sr4Te3Cl4O8
Space group C2 (No. 5), 76 atoms in the conventional cell
Cell: a = 16.294 Å, b = 5.705 Å, c = 16.731 Å, β = 108.40 °
Sr ×4; neighbours 8 O at 2.51–3.35 Å, 1 Cl at 2.99 Å
Sr ×4; neighbours 7 O at 2.49–2.73 Å, 1 Cl at 3.05 Å
Sr ×4; neighbours 4 O at 2.47–2.75 Å, 4 Cl at 2.91–3.10 Å
Sr ×4; neighbours 2 O at 2.47–2.49 Å, 6 Cl at 2.87–3.31 Å
Te ×4; neighbours 4 O at 1.84–2.12 Å
Te ×4; neighbours 3 O at 1.86–1.89 Å
Te ×4; neighbours 3 O at 1.85–1.89 Å
Cl ×4; neighbours 3 Sr at 2.87–3.31 Å
Cl ×4; neighbours 2 Sr at 2.99–3.05 Å
Cl ×4; neighbours 4 Sr at 2.93–3.19 Å
Cl ×2; neighbours 2 Sr at 3.05 Å
Cl ×2; neighbours 4 Sr at 2.91–3.22 Å
O ×4; neighbours 1 Te at 1.85 Å, 3 Sr at 2.54–2.70 Å
O ×4; neighbours 1 Te at 1.85 Å, 3 Sr at 2.47–2.60 Å
O ×4; neighbours 1 Te at 1.86 Å, 3 Sr at 2.49–2.68 Å
O ×4; neighbours 1 Te at 1.86 Å, 3 Sr at 2.47–2.75 Å
O ×4; neighbours 2 Te at 1.89–2.12 Å, 2 Sr at 2.71–3.35 Å
O ×4; neighbours 1 Te at 1.84 Å, 3 Sr at 2.51–2.70 Å
O ×4; neighbours 1 Te at 1.85 Å, 3 Sr at 2.49–2.63 Å
O ×4; neighbours 2 Te at 1.89–2.11 Å, 1 Sr at 2.73 Å
Volume 369.0 Å³ per formula unit, formation energy -43.59 eV per formula unit

## Crystal structures of Mg6BiTiO8 (±2 kcal/mol)

a) P1, 186.6 Å³ per formula unit, energy above the lowest 25.2 kcal/mol; a = 4.150 Å, b = 4.160 Å, c = 10.926 Å, α = 97.9 °, β = 93.0 °, γ = 90.2 °
   Mg: 5 to 6 O at 1.99–2.32 Å
   Ti: 6 O at 1.91–2.08 Å
   Bi: 2 O at 2.17 Å
   O: 0 to 2 Ti at 1.91–2.08 Å, 3 to 6 Mg at 1.99–2.32 Å, 0 to 1 Bi at 2.17 Å
b) P1, 192.9 Å³ per formula unit, energy above the lowest 0.0 kcal/mol; a = 4.045 Å, b = 4.081 Å, c = 11.808 Å, α = 91.0 °, β = 98.0 °, γ = 90.0 °
   Mg: 5 to 6 O at 1.99–2.41 Å
   Ti: 5 O at 1.74–2.31 Å
   Bi: 1 O at 2.24 Å
   O: 1 to 6 Mg at 1.99–2.41 Å, 0 to 2 Ti at 1.74–2.31 Å, 0 to 1 Bi at 2.24 Å

## Relaxed crystal structure (±0.7 kcal/mol per atom)

### KBiTi2O6
Space group I4mm (No. 107), 20 atoms in the conventional cell
Cell: a = 5.482 Å, c = 8.381 Å
K ×2 at 0.0000 0.0000 0.0128
Ti ×4 at 0.5000 0.0000 0.2726
Bi ×2 at 0.5000 0.5000 0.0759
O ×8 at 0.7389 0.2611 0.2268
O ×4 at 0.0000 0.5000 0.4788
Volume 125.9 Å³ per formula unit, formation energy -603 kcal/mol

## Crystal structures of Mg2BiVO6 (±1.5 kcal/mol)

A) Pnma, 130.7 Å³ per formula unit, energy above the lowest 0.0 kcal/mol
   Mg: 5 O at 1.97–2.05 Å
   Mg: 5 O at 1.99–2.06 Å
   V: 4 O at 1.68–1.73 Å
   Bi: 4 O at 2.19–2.23 Å
   O: 1 V at 1.68 Å, 1 Mg at 1.97 Å
   O: 1 V at 1.68 Å, 1 Mg at 1.99 Å
   O: 2 Mg at 2.05 Å, 2 Bi at 2.19–2.23 Å
   O: 1 V at 1.73 Å, 2 Mg at 2.03 Å
B) Cmcm, 131.2 Å³ per formula unit, energy above the lowest 0.1 kcal/mol
   Mg: 5 O at 1.97–2.06 Å
   V: 4 O at 1.68–1.73 Å
   Bi: 4 O at 2.21 Å
   O: 1 V at 1.68 Å, 1 Mg at 1.97 Å
   O: 1 V at 1.73 Å, 2 Mg at 2.02 Å
   O: 2 Mg at 2.06 Å, 2 Bi at 2.21 Å

## Relaxed crystal structures (±3 kJ/mol per atom)

MgBi2V2O8
Space group C2 (No. 5), 26 atoms in the conventional cell
Cell: a = 6.522 Å, b = 10.691 Å, c = 6.298 Å, β = 120.93 °
Mg ×2 at 0.0000 0.6096 0.5000; neighbours 4 O at 1.94–1.98 Å
V ×2 at 0.0000 0.6198 0.0000; neighbours 4 O at 1.78 Å
V ×2 at 0.5000 0.8498 0.5000; neighbours 4 O at 1.74–1.88 Å
Bi ×2 at 0.0000 0.9185 0.5000; neighbours 8 O at 2.16–2.91 Å
Bi ×2 at 0.5000 0.6374 0.0000; neighbours 8 O at 2.25–2.70 Å
O ×4 at 0.4289 0.7741 0.6977; neighbours 1 V at 1.74 Å, 2 Bi at 2.25–2.86 Å
O ×4 at 0.7213 0.5454 0.7994; neighbours 1 V at 1.78 Å, 2 Bi at 2.16–2.55 Å
O ×4 at 0.9167 0.6978 0.1961; neighbours 1 V at 1.79 Å, 1 Mg at 1.94 Å, 2 Bi at 2.42–2.91 Å
O ×4 at 0.7607 0.4735 0.3670; neighbours 1 V at 1.88 Å, 1 Mg at 1.98 Å, 2 Bi at 2.32–2.70 Å
Volume 188.3 Å³ per formula unit, formation energy -2444 kJ/mol

Mg14BiVO16
Space group Cmmm (No. 65), 64 atoms in the conventional cell
Cell: a = 12.052 Å, b = 12.340 Å, c = 4.303 Å
Mg ×4 at 0.7500 0.7500 0.0000; neighbours 6 O at 1.92–2.17 Å
Mg ×8 at 0.1255 0.1234 0.5000; neighbours 6 O at 2.13–2.17 Å
Mg ×8 at 0.3706 0.8654 0.5000; neighbours 6 O at 2.03–2.28 Å
Mg ×4 at 0.2482 0.0000 0.0000; neighbours 6 O at 2.09–2.34 Å
Mg ×4 at 0.5000 0.2598 0.0000; neighbours 6 O at 2.09–2.15 Å
V ×2 at 0.5000 0.5000 0.0000; neighbours 6 O at 2.15 Å
Bi ×2 at 0.5000 0.0000 0.0000; neighbours 6 O at 2.15–2.40 Å
O ×8 at 0.1274 0.8785 0.0000; neighbours 5 Mg at 2.09–2.17 Å, 1 V at 2.15 Å
O ×8 at 0.3700 0.1471 0.0000; neighbours 5 Mg at 1.92–2.34 Å, 1 Bi at 2.40 Å
O ×4 at 0.2529 0.0000 0.5000; neighbours 6 Mg at 2.15–2.18 Å
O ×4 at 0.5000 0.2545 0.5000; neighbours 6 Mg at 2.13–2.15 Å
O ×2 at 0.5000 0.5000 0.5000; neighbours 4 Mg at 2.15 Å, 2 V at 2.15 Å
O ×4 at 0.2500 0.2500 0.5000; neighbours 6 Mg at 2.03–2.17 Å
O ×2 at 0.5000 0.0000 0.5000; neighbours 2 Bi at 2.15 Å, 4 Mg at 2.28 Å
Volume 319.9 Å³ per formula unit, formation energy -8430 kJ/mol